Lowest-energy products of mixtures of solids, 0 K (computed)

2 PbO + PtO2 = Pb2PtO4   -32 ± 11 kJ/mol
EuCl2 + 2 Cs = Eu + 2 CsCl   -62 ± 10 kJ/mol
RhBr3 + BeBr2: no products of lower energy found
RbCl + CuCl2 = RbCuCl3   -16 ± 4 kJ/mol
Ho2O3 + ThO2: no products of lower energy found
YF3 + Dy: no products of lower energy found
HfF4 + Ir: no products of lower energy found
Al2O3 + Re: no products of lower energy found

Tm2Se3 + 2 Ce ⟶ Tm + 2 CeSe + TmSe   -198 ± 30 kJ/mol
K2Se + Ce2Se3: no products of lower energy found
15 Na2O + 6 Np ⟶ 26 Na + 5 NpO2 + Na4NpO5   -1473 ± 80 kJ/mol
MnCl2 + Ga: no products of lower energy found
BaS + Na: no products of lower energy found
KI + InI3: no products of lower energy found
Ta3N5 + TbN: no products of lower energy found
MnS + Hf ⟶ Mn + HfS   -118 ± 10 kJ/mol
EuBr2 + RbBr: no products of lower energy found
Al2O3 + ReO2: no products of lower energy found